# Relaxed crystal structures (computed, from a machine-learned potential, ±0.07 eV/atom)

### NpGe3
Space group Pm-3m (No. 221), 4 atoms in the conventional cell
Cell: a = 4.201 Å
Np ×1 at 0.0000 0.0000 0.0000; neighbours 12 Ge at 2.97 Å, 6 Np at 4.20 Å
Ge ×3 at 0.5000 0.0000 0.5000; neighbours 4 Np at 2.97 Å
Volume 74.2 Å³ per formula unit, formation energy -0.387 eV/atom

### Na5LiNi2C2P2O14
Space group P1 (No. 1), 26 atoms in the conventional cell
Cell: a = 5.049 Å, b = 6.501 Å, c = 8.704 Å, α = 90.39 °, β = 91.01 °, γ = 90.03 °
Na ×1 at 0.2348 0.7630 0.0818; neighbours 6 O at 2.29–2.63 Å
Na ×1 at 0.7469 0.5056 0.2647; neighbours 7 O at 2.28–2.67 Å
Na ×1 at 0.2498 0.4926 0.7340; neighbours 7 O at 2.23–2.75 Å
Na ×1 at 0.2502 0.0034 0.7343; neighbours 7 O at 2.25–2.77 Å
Na ×1 at 0.7698 0.2437 0.9186; neighbours 6 O at 2.27–2.70 Å
Li ×1 at 0.7786 0.9830 0.2894; neighbours 4 O at 2.03–2.25 Å
Ni ×1 at 0.2148 0.2449 0.3462; neighbours 6 O at 2.01–2.18 Å
Ni ×1 at 0.7804 0.7521 0.6490; neighbours 6 O at 2.03–2.25 Å
P ×1 at 0.2877 0.7532 0.4131; neighbours 4 O at 1.52–1.55 Å
P ×1 at 0.7020 0.2453 0.5798; neighbours 4 O at 1.53 Å
C ×1 at 0.2809 0.2470 0.0636; neighbours 3 O at 1.28 Å
C ×1 at 0.7271 0.7579 0.9409; neighbours 3 O at 1.28 Å
O ×1 at 0.7148 0.7695 0.0873; neighbours 1 C at 1.28 Å, 1 Li at 2.25 Å, 3 Na at 2.32–2.63 Å
O ×1 at 0.0508 0.2545 0.1246; neighbours 1 C at 1.29 Å, 1 Ni at 2.09 Å, 2 Na at 2.27–2.56 Å
O ×1 at 0.4848 0.2352 0.1538; neighbours 1 C at 1.29 Å, 1 Ni at 2.18 Å, 2 Na at 2.39–2.52 Å
O ×1 at 0.1792 0.9332 0.3168; neighbours 1 P at 1.54 Å, 1 Ni at 2.05 Å, 1 Li at 2.06 Å, 1 Na at 2.34 Å
O ×1 at 0.2315 0.5590 0.3163; neighbours 1 P at 1.54 Å, 1 Ni at 2.06 Å, 3 Na at 2.44–2.67 Å
O ×1 at 0.8367 0.2365 0.4239; neighbours 1 P at 1.53 Å, 1 Li at 2.03 Å, 1 Ni at 2.04 Å, 1 Na at 2.28 Å
O ×1 at 0.5912 0.7771 0.4381; neighbours 1 P at 1.55 Å, 1 Ni at 2.06 Å, 1 Li at 2.10 Å, 1 Na at 2.45 Å
O ×1 at 0.3994 0.2419 0.5529; neighbours 1 P at 1.54 Å, 1 Ni at 2.01 Å, 2 Na at 2.35–2.39 Å
O ×1 at 0.1552 0.7452 0.5691; neighbours 1 P at 1.52 Å, 1 Ni at 2.03 Å, 2 Na at 2.23 Å
O ×1 at 0.7774 0.4392 0.6733; neighbours 1 P at 1.54 Å, 1 Ni at 2.05 Å, 3 Na at 2.46–2.75 Å
O ×1 at 0.7835 0.0630 0.6826; neighbours 1 P at 1.54 Å, 1 Ni at 2.04 Å, 3 Na at 2.36–2.77 Å
O ×1 at 0.5168 0.7529 0.8552; neighbours 1 C at 1.29 Å, 1 Ni at 2.25 Å, 3 Na at 2.35–2.45 Å
O ×1 at 0.9521 0.7509 0.8731; neighbours 1 C at 1.29 Å, 1 Ni at 2.12 Å, 3 Na at 2.29–2.57 Å
O ×1 at 0.3036 0.2504 0.9176; neighbours 1 C at 1.28 Å, 4 Na at 2.26–2.70 Å
Volume 285.6 Å³ per formula unit, formation energy -2.145 eV/atom

### FeVO4
Space group Imma (No. 74), 24 atoms in the conventional cell
Cell: a = 5.981 Å, b = 6.111 Å, c = 6.809 Å
V ×4 at 0.5000 0.7500 0.2022; neighbours 6 O at 1.68–2.35 Å
Fe ×4 at 0.2500 0.2500 0.2500; neighbours 6 O at 1.97–2.07 Å
O ×8 at 0.5000 0.4591 0.2711; neighbours 1 V at 1.84 Å, 2 Fe at 1.97 Å
O ×8 at 0.2765 0.7500 0.0530; neighbours 2 V at 1.68–2.35 Å, 1 Fe at 2.07 Å
Volume 62.2 Å³ per formula unit, formation energy -2.052 eV/atom